## Crystal structures of LiSbO3 (computed, machine-learned potential, ±7 meV/atom)

A) Pnna, 53.1 Å³ per formula unit, energy above the lowest 0 meV/atom; a = 5.164 Å, b = 4.853 Å, c = 8.469 Å
   Li (0.250, 0.000, 0.308): 6 O at 1.93–2.35 Å
   Sb (0.250, 0.000, 0.905): 6 O at 1.96–2.01 Å
   O (0.075, 0.292, 0.419): 2 Li at 1.93–2.35 Å, 2 Sb at 1.96–2.01 Å
   O (0.908, 0.750, 0.250): 2 Sb at 1.97 Å, 2 Li at 2.20 Å

B) C2/m, 57.7 Å³ per formula unit, energy above the lowest 62 meV/atom; a = 5.063 Å, b = 9.341 Å, c = 5.034 Å, β = 104.3 °
   Li (0.000, 0.651, 0.500): 6 O at 2.09–2.29 Å
   Sb (0.000, 0.839, 0.000): 6 O at 1.98 Å
   O (0.700, 0.500, 0.217): 2 Sb at 1.98 Å, 2 Li at 2.29 Å
   O (0.248, 0.699, 0.235): 2 Sb at 1.98 Å, 2 Li at 2.09–2.13 Å

C) P2_13, 51.0 Å³ per formula unit, energy above the lowest 92 meV/atom; a = 5.889 Å
   Li (0.874, 0.874, 0.874): 6 O at 1.97–2.20 Å
   Sb (0.091, 0.909, 0.409): 6 O at 1.98 Å
   O (0.986, 0.225, 0.362): 2 Li at 1.97–2.20 Å, 2 Sb at 1.98 Å

## Crystal structures of LiSbP4O12 (±12 kJ/mol)

A) P2_1/c, 241.1 Å³ per formula unit, relative energy 63.0 kJ/mol; a = 6.956 Å, b = 8.620 Å, c = 16.731 Å, β = 106.0 °
   Li: 4 O at 1.91–2.12 Å
   Sb: 4 O at 2.03–2.39 Å
   P: 4 O at 1.47–1.61 Å
   O: 1 to 2 P at 1.47–1.61 Å, 0 to 2 Li at 1.91–2.12 Å, 0 to 1 Sb at 2.03–2.39 Å

B) P2_1/c, 226.2 Å³ per formula unit, relative energy 16.2 kJ/mol; a = 7.249 Å, b = 12.894 Å, c = 11.833 Å, β = 125.1 °
   Li: 4 O at 1.87–2.01 Å
   Sb: 5 O at 2.05–2.45 Å
   P: 4 O at 1.47–1.61 Å
   O: 1 to 2 P at 1.47–1.61 Å, 0 to 1 Sb at 2.05–2.45 Å, 0 to 1 Li at 1.87–2.01 Å

C) C2/c, 221.0 Å³ per formula unit, relative energy 0.0 kJ/mol; a = 16.204 Å, b = 6.946 Å, c = 9.689 Å, β = 125.9 °
   Li: 4 O at 1.86–2.00 Å
   Sb: 4 O at 2.17–2.25 Å
   P: 4 O at 1.48–1.61 Å
   O: 1 to 2 P at 1.48–1.61 Å, 0 to 1 Sb at 2.17–2.25 Å, 0 to 1 Li at 1.86–2.00 Å

D) P-1, 227.8 Å³ per formula unit, relative energy 39.6 kJ/mol; a = 6.749 Å, b = 7.765 Å, c = 9.723 Å, α = 89.1 °, β = 80.4 °, γ = 65.3 °
   Li: 4 O at 1.87–2.30 Å
   Sb: 4 O at 2.02–2.20 Å
   P: 4 O at 1.46–1.60 Å
   O: 1 to 2 P at 1.46–1.60 Å, 0 to 1 Li at 1.87–2.30 Å, 0 to 1 Sb at 2.02–2.20 Å

## Crystal structures of LiSbS2 (±3 kJ/mol)

1) R-3, 85.2 Å³ per formula unit, energy above the lowest 1.3 kJ/mol
   Li: 5 S at 2.57–2.83 Å
   Sb: 3 S at 2.39–2.55 Å
   S: 1 Sb at 2.39 Å, 3 Li at 2.57–2.68 Å
   S: 2 Sb at 2.46–2.55 Å, 2 Li at 2.59–2.83 Å
2) C2, 82.2 Å³ per formula unit, energy above the lowest 1.1 kJ/mol
   Li: 6 S at 2.62–2.82 Å
   Sb: 4 S at 2.44–2.78 Å
   S: 2 Sb at 2.44–2.78 Å, 3 Li at 2.62–2.79 Å
   S: 2 Sb at 2.49–2.72 Å, 3 Li at 2.72–2.82 Å
3) Pm, 83.0 Å³ per formula unit, energy above the lowest 6.9 kJ/mol
   Li: 6 S at 2.65–2.90 Å
   Sb: 3 S at 2.37–2.58 Å
   S: 2 Sb at 2.58 Å, 2 Li at 2.65–2.90 Å
   S: 1 Sb at 2.37 Å, 4 Li at 2.71–2.78 Å
4) C2/c, 82.9 Å³ per formula unit, energy above the lowest 0.0 kJ/mol
   Li: 6 S at 2.64–2.81 Å
   Sb: 4 S at 2.45–2.74 Å
   S: 2 Sb at 2.45–2.74 Å, 3 Li at 2.64–2.81 Å

## Crystal structures of LiSbSe2

1) Pm, 93.6 Å³ per formula unit, relative energy 3.4 kJ/mol; a = 4.066 Å, b = 3.978 Å, c = 5.791 Å, β = 92.5 °
   Li (0.003, 0.000, 0.999): 6 Se at 2.75–3.04 Å
   Sb (0.464, 0.500, 0.546): 5 Se at 2.50–3.06 Å
   Se (0.021, 0.000, 0.475): 4 Sb at 2.70–3.06 Å, 2 Li at 2.75–3.04 Å
   Se (0.513, 0.500, 0.979): 1 Sb at 2.50 Å, 4 Li at 2.81–2.88 Å
2) Fdd2, 91.7 Å³ per formula unit, relative energy 0.0 kJ/mol; a = 7.976 Å, b = 11.343 Å, c = 8.111 Å
   Li (0.750, 0.750, 0.745): 6 Se at 2.77–2.92 Å
   Sb (0.000, 0.500, 0.478): 6 Se at 2.62–3.08 Å
   Se (0.755, 0.998, 0.763): 3 Sb at 2.62–3.08 Å, 3 Li at 2.77–2.92 Å

## Crystal structures of LiSc2Al2C2O2 (±6 kJ/mol)

A) R3m, 111.7 Å³ per formula unit, energy above the lowest 14.0 kJ/mol; a = 3.215 Å, c = 37.425 Å
   Li: 3 O at 2.28 Å
   Sc: 0 to 6 C at 2.35–2.37 Å, 0 to 6 Al at 2.87–2.89 Å, 0 to 6 Sc at 3.21 Å, 0 to 6 O at 2.11–2.15 Å
   Al: 3 C at 1.99–2.01 Å, 3 Sc at 2.87–2.89 Å, 0 to 1 O at 1.85 Å
   C: 3 Al at 1.99–2.01 Å, 3 Sc at 2.35–2.37 Å
   O: 0 to 1 Al at 1.85 Å, 3 Sc at 2.11–2.15 Å, 0 to 3 Li at 2.28 Å
B) R3m, 119.7 Å³ per formula unit, energy above the lowest 223.2 kJ/mol; a = 3.235 Å, c = 39.644 Å
   Li: 1 Al at 2.36 Å, 3 C at 2.51 Å, 3 Sc at 3.54 Å
   Sc: 0 to 3 C at 2.30 Å, 0 to 3 Al at 2.85 Å, 0 to 6 Sc at 3.23 Å, 0 to 3 Li at 3.54 Å, 0 to 6 O at 2.07–2.17 Å
   Al: 1 O at 1.79–1.91 Å, 3 C at 1.99–2.03 Å, 0 to 3 Sc at 2.85 Å, 0 to 1 Li at 2.36 Å
   C: 3 Al at 1.99–2.03 Å, 0 to 3 Li at 2.51 Å, 0 to 3 Sc at 2.30 Å
   O: 1 Al at 1.79–1.91 Å, 3 Sc at 2.07–2.17 Å
C) R3m, 112.8 Å³ per formula unit, energy above the lowest 0.0 kJ/mol; a = 3.242 Å, c = 37.182 Å
   Li: 1 O at 1.83 Å, 3 Al at 3.00 Å
   Sc: 0 to 6 C at 2.33–2.39 Å, 0 to 6 Al at 2.87–2.90 Å, 0 to 6 Sc at 3.24 Å, 0 to 6 O at 2.10–2.16 Å
   Al: 3 C at 2.01–2.03 Å, 3 Sc at 2.87–2.90 Å, 0 to 3 Li at 3.00 Å, 0 to 1 O at 1.80 Å
   C: 3 Al at 2.01–2.03 Å, 3 Sc at 2.33–2.39 Å
   O: 0 to 1 Al at 1.80 Å, 3 Sc at 2.10–2.16 Å, 0 to 1 Li at 1.83 Å
D) R3m, 104.3 Å³ per formula unit, energy above the lowest 108.4 kJ/mol; a = 3.349 Å, c = 32.211 Å
   Li: 3 C at 2.06 Å, 3 Al at 2.34 Å, 3 Sc at 2.69 Å
   Sc: 0 to 4 C at 2.30–2.57 Å, 0 to 3 Li at 2.69 Å, 0 to 3 Al at 2.78 Å, 0 to 6 Sc at 3.35 Å, 0 to 6 O at 2.12–2.19 Å
   Al: 1 O at 1.79–1.86 Å, 3 C at 2.03–2.08 Å, 0 to 3 Sc at 2.78 Å, 0 to 3 Li at 2.34 Å
   C: 3 Al at 2.03–2.08 Å, 0 to 3 Li at 2.06 Å, 1 to 3 Sc at 2.30–2.57 Å
   O: 1 Al at 1.79–1.86 Å, 3 Sc at 2.12–2.19 Å

## Crystal structures of LiSc2Ga (±7 meV/atom)

A) Fm-3m, 76.1 Å³ per formula unit, relative energy 0 meV/atom
   Li: 8 Sc at 2.91 Å
   Sc: 4 Ga at 2.91 Å, 4 Li at 2.91 Å, 6 Sc at 3.36 Å
   Ga: 8 Sc at 2.91 Å

B) P4/mmm, 76.7 Å³ per formula unit, relative energy 33 meV/atom
   Li: 8 Sc at 2.92 Å
   Sc: 4 Li at 2.92 Å, 4 Ga at 2.92 Å, 6 Sc at 3.30–3.52 Å
   Ga: 8 Sc at 2.92 Å